Oxides of Sr (calculated, ±0.7 kcal/mol per atom of the compound)

compound: SrO, SrO2
O per Sr: 1.00, 2.00
formation energy per Sr (kcal/mol): -142, -152
formation energy per O (kcal/mol): -142, -76

---

Reaction energies between solids at 0 K

3 SrO + La2Se3 ⟶ 3 SrSe + La2O3
Formation energies (eV): SrO -6.148; La2Se3 -11.515; SrSe -4.762; La2O3 -18.572.
ΔE = 3×(-4.762) + 1×(-18.572) − 3×(-6.148) − 1×(-11.515) ≈ -2.90 ± 0.3 eV

2 CsF + ZnSe ⟶ Cs2Se + ZnF2
Formation energies (eV): CsF -5.755; ZnSe -1.846; Cs2Se -3.876; ZnF2 -8.007.
ΔE = 1×(-3.876) + 1×(-8.007) − 2×(-5.755) − 1×(-1.846) ≈ 1.47 ± 0.18 eV

---

SrQO3, Q = Al, In and Tl, space group Pm-3m (No. 221) (±0.03 eV/atom)

| compound | a (Å) | Q–O distance (Å) | formation energy (eV/atom) |
| --- | --- | --- | --- |
| SrAlO3 | 3.789 | 1.89 | -2.897 |
| SrInO3 | 4.149 | 2.07 | -1.912 |
| SrTlO3 | 4.246 | 2.12 | -1.346 |

---

Lowest-energy products of mixtures of solids, 0 K

SrO + Sm2O3: no products of lower energy found
FeSe + Ca ⟶ Fe + CaSe   -390 ± 11 kJ/mol
SbF5 + CrF3: no products of lower energy found
5 XeF4 + 4 V ⟶ 5 Xe + 4 VF5   -4721 ± 60 kJ/mol
AsCl5 + BCl3: no products of lower energy found
CdO + Tl2O3: no products of lower energy found

---

Reaction energies between solids at 0 K

3 SrO + 2 LaI3 -> 3 SrI2 + La2O3
Formation energies (kcal/mol): SrO -142; LaI3 -161; SrI2 -136; La2O3 -428.
ΔE = 3×(-136) + 1×(-428) − 3×(-142) − 2×(-161) = -88 ± 5 kcal/mol

Li2Se + Rb2O -> Li2O + Rb2Se
Formation energies (kcal/mol): Li2Se -101; Rb2O -77; Li2O -144; Rb2Se -86.
ΔE = 1×(-144) + 1×(-86) − 1×(-101) − 1×(-77) = -52 ± 4 kcal/mol

3 LiF + AlCl3 -> 3 LiCl + AlF3
Formation energies (kcal/mol): LiF -148; AlCl3 -170; LiCl -98; AlF3 -362.
ΔE = 3×(-98) + 1×(-362) − 3×(-148) − 1×(-170) = -42 ± 1.7 kcal/mol

Y2S3 + Gd2Te3 -> Y2Te3 + Gd2S3
Formation energies (kcal/mol): Y2S3 -281; Gd2Te3 -189; Y2Te3 -194; Gd2S3 -276.
ΔE = 1×(-194) + 1×(-276) − 1×(-281) − 1×(-189) = 0 ± 7 kcal/mol

4 NdF3 + 3 HfO2 -> 2 Nd2O3 + 3 HfF4
Formation energies (kcal/mol): NdF3 -406.1; HfO2 -268.2; Nd2O3 -431.8; HfF4 -463.9.
ΔE = 2×(-431.8) + 3×(-463.9) − 4×(-406.1) − 3×(-268.2) ≈ 174 ± 10 kcal/mol

Ga2Te3 + 2 ScN -> 2 GaN + Sc2Te3
Formation energies (kcal/mol): Ga2Te3 -47; ScN -99; GaN -32; Sc2Te3 -165.
ΔE = 2×(-32) + 1×(-165) − 1×(-47) − 2×(-99) = 16 ± 7 kcal/mol

---

SrRO3, R = Hf, Re, Ir and Au, space group Pm-3m (No. 221) (±0.03 eV per atom)

| compound | a (Å) | volume per formula unit (Å³) | R–O distance (Å) | energy of formation (eV per formula unit) |
| --- | --- | --- | --- | --- |
| SrHfO3 | 4.108 | 69.3 | 2.05 | -18.45 |
| SrReO3 | 3.953 | 61.8 | 1.98 | -11.20 |
| SrIrO3 | 3.942 | 61.3 | 1.97 | -8.53 |
| SrAuO3 | 4.039 | 65.9 | 2.02 | -5.79 |

---

Reaction energies between solids at 0 K

SrO + CdBr2 = SrBr2 + CdO   -16 ± 1.9 kcal/mol
LaN + GdBr3 = LaBr3 + GdN   -33 ± 5 kcal/mol
6 KCl + Lu2S3 = 3 K2S + 2 LuCl3   180 ± 9 kcal/mol
3 RbCl + GaI3 = 3 RbI + GaCl3   3 ± 1.7 kcal/mol

---

Sr3Z2O7, Z = Ti, Zr and Hf, space group I4/mmm (No. 139)

compound,a (Å),c (Å),volume per formula unit (Å³),Z–O distance (Å),formation energy (eV per formula unit)
Sr3Ti2O7,3.884,20.247,152.8,1.94,-41.16
Sr3Zr2O7,4.119,20.872,177.1,2.06,-42.36
Sr3Hf2O7,4.098,20.848,175.0,2.05,-43.10